ErC3O8 polymorphs (calculated, machine-learned potential, ±1.9 kcal/mol)

a) P2_12_12_1, 160.3 Å³ per formula unit, relative energy 0.0 kcal/mol
   Er: 7 O at 2.16–2.51 Å
   C: 2 to 3 O at 1.16–1.30 Å
   O: 1 C at 1.16–1.30 Å, 0 to 1 Er at 2.16–2.51 Å

b) P2_12_12_1, 163.8 Å³ per formula unit, relative energy 31.0 kcal/mol
   Er: 7 O at 2.13–2.51 Å
   C: 2 to 3 O at 1.15–1.29 Å
   O: 0 to 1 C at 1.15–1.29 Å, 0 to 1 Er at 2.13–2.51 Å

* * *

ErCl3O6 polymorphs (±7 meV/atom)

A) P2/c, 170.4 Å³ per formula unit, relative energy 172 meV/atom; a = 5.882 Å, b = 6.390 Å, c = 9.598 Å, β = 109.2 °
   Er: 6 O at 2.24–2.26 Å, 6 Cl at 3.38–3.62 Å
   Cl: 2 O at 1.56 Å, 2 Er at 3.38–3.62 Å
   O: 1 Cl at 1.56 Å, 1 Er at 2.24–2.26 Å

B) P-1, 181.9 Å³ per formula unit, relative energy 0 meV/atom; a = 5.909 Å, b = 6.283 Å, c = 10.287 Å, α = 88.2 °, β = 85.4 °, γ = 72.8 °
   Er: 7 O at 2.25–2.42 Å, 6 Cl at 3.16–3.49 Å
   Cl: 1 to 2 O at 1.55–1.67 Å, 1 to 3 Er at 3.16–3.49 Å
   O: 0 to 1 Cl at 1.55–1.67 Å, 0 to 2 Er at 2.25–2.42 Å, 0 to 1 O at 1.20 Å